## Crystal structures (computed, ±3 kJ/mol per atom)

### YCr2O4
Space group C2/c (No. 15), 28 atoms in the conventional cell
Cell: a = 6.710 Å, b = 9.870 Å, c = 5.776 Å, β = 125.30 °
Y ×4 at 0.5000 0.1187 0.7500; neighbours 8 O at 2.19–2.65 Å
Cr ×4 at 0.7500 0.2500 0.5000; neighbours 6 O at 1.97–2.07 Å
Cr ×4 at 0.5000 0.5000 0.0000; neighbours 6 O at 2.01–2.42 Å
O ×8 at 0.7581 0.4554 0.4369; neighbours 3 Cr at 2.01–2.12 Å, 2 Y at 2.26–2.52 Å
O ×8 at 0.9150 0.2395 0.9133; neighbours 3 Cr at 1.97–2.42 Å, 2 Y at 2.19–2.65 Å
Volume 78.1 Å³ per formula unit, formation energy −1847 kJ/mol

---

### Y2Cr3O9
Space group P1 (No. 1), 56 atoms in the conventional cell
Cell: a = 5.151 Å, b = 7.457 Å, c = 15.933 Å, α = 90.11 °, β = 90.05 °, γ = 90.01 °
Y ×1 at 0.0127 0.7503 0.3484; neighbours 10 O at 2.26–2.93 Å
Y ×1 at 0.0130 0.7594 0.0208; neighbours 10 O at 2.22–3.15 Å
Y ×1 at 0.5126 0.2503 0.8179; neighbours 10 O at 2.26–2.94 Å
Y ×1 at 0.5109 0.2436 0.1459; neighbours 10 O at 2.22–3.16 Å
Y ×1 at 0.4881 0.7525 0.8481; neighbours 10 O at 2.26–2.94 Å
Y ×1 at 0.4871 0.7492 0.5209; neighbours 10 O at 2.22–3.18 Å
Y ×1 at 0.9871 0.2491 0.6459; neighbours 10 O at 2.21–3.14 Å
Y ×1 at 0.9859 0.2478 0.3189; neighbours 10 O at 2.26–2.93 Å
Cr ×1 at 0.0023 0.5041 0.8333; neighbours 6 O at 1.88–1.97 Å
Cr ×1 at 0.9917 0.4973 0.5000; neighbours 6 O at 1.78–2.00 Å
Cr ×1 at 0.0093 0.5037 0.1695; neighbours 6 O at 1.78–2.01 Å
Cr ×1 at 0.5106 0.4984 0.9970; neighbours 6 O at 1.79–2.03 Å
Cr ×1 at 0.4994 0.5101 0.6682; neighbours 6 O at 1.77–2.00 Å
Cr ×1 at 0.4974 0.4886 0.3345; neighbours 6 O at 1.79–2.01 Å
Cr ×1 at 0.5030 0.0133 0.9984; neighbours 6 O at 1.77–2.02 Å
Cr ×1 at 0.4912 0.9979 0.6675; neighbours 6 O at 1.79–1.95 Å
Cr ×1 at 0.5043 0.9874 0.3331; neighbours 6 O at 1.80–2.04 Å
Cr ×1 at 0.9998 0.0040 0.8331; neighbours 6 O at 1.88–1.96 Å
Cr ×1 at 0.9976 0.0094 0.4994; neighbours 6 O at 1.77–2.00 Å
Cr ×1 at 0.0029 0.9899 0.1678; neighbours 6 O at 1.77–2.01 Å
O ×1 at 0.6881 0.4716 0.8985; neighbours 2 Cr at 1.83–1.94 Å, 2 Y at 2.28–2.47 Å
O ×1 at 0.7262 0.4618 0.5695; neighbours 2 Cr at 1.78–1.99 Å, 2 Y at 2.41–2.59 Å
O ×1 at 0.7044 0.4420 0.2369; neighbours 2 Cr at 1.92–1.96 Å, 2 Y at 2.30–2.43 Å
O ×1 at 0.2093 0.5632 0.9312; neighbours 2 Cr at 1.93 Å, 2 Y at 2.28–2.41 Å
O ×1 at 0.2231 0.5294 0.5920; neighbours 2 Cr at 1.88–1.90 Å, 2 Y at 2.41–2.57 Å
O ×1 at 0.1843 0.5286 0.2688; neighbours 2 Cr at 1.83–1.95 Å, 2 Y at 2.26–2.46 Å
O ×1 at 0.7901 0.0615 0.7363; neighbours 2 Cr at 1.93–1.95 Å, 2 Y at 2.25–2.39 Å
O ×1 at 0.8033 0.0275 0.3966; neighbours 2 Cr at 1.87–1.92 Å, 2 Y at 2.26–2.45 Å
O ×1 at 0.7838 0.0302 0.0689; neighbours 2 Cr at 1.83–1.96 Å, 2 Y at 2.45 Å
O ×1 at 0.3140 0.9732 0.7683; neighbours 2 Cr at 1.86–1.93 Å, 2 Y at 2.27–2.44 Å
O ×1 at 0.2854 0.9346 0.4310; neighbours 2 Cr at 1.92–1.97 Å, 2 Y at 2.25–2.36 Å
O ×1 at 0.2840 0.9728 0.0981; neighbours 2 Cr at 1.83–1.97 Å, 2 Y at 2.45 Å
O ×1 at 0.3125 0.5273 0.7716; neighbours 2 Cr at 1.89–1.91 Å, 2 Y at 2.26–2.42 Å
O ×1 at 0.2956 0.5611 0.4278; neighbours 2 Cr at 1.89–2.00 Å, 2 Y at 2.26–2.39 Å
O ×1 at 0.2590 0.5364 0.0937; neighbours 2 Cr at 1.78–2.03 Å, 2 Y at 2.39–2.67 Å
O ×1 at 0.7870 0.4388 0.7358; neighbours 2 Cr at 1.91–1.97 Å, 2 Y at 2.26–2.39 Å
O ×1 at 0.8189 0.4732 0.3967; neighbours 2 Cr at 1.88–1.93 Å, 2 Y at 2.26–2.42 Å
O ×1 at 0.7588 0.4658 0.0743; neighbours 2 Cr at 1.79–2.01 Å, 2 Y at 2.38–2.69 Å
O ×1 at 0.2160 0.9395 0.9295; neighbours 2 Cr at 1.92–1.96 Å, 2 Y at 2.24–2.36 Å
O ×1 at 0.2265 0.9629 0.5964; neighbours 2 Cr at 1.79–1.98 Å, 2 Y at 2.41–2.59 Å
O ×1 at 0.1953 0.9764 0.2725; neighbours 2 Cr at 1.86–1.94 Å, 2 Y at 2.28–2.41 Å
O ×1 at 0.6911 0.0280 0.8948; neighbours 2 Cr at 1.88–1.92 Å, 2 Y at 2.26–2.42 Å
O ×1 at 0.7229 0.0280 0.5731; neighbours 2 Cr at 1.85–1.93 Å, 2 Y at 2.43–2.55 Å
O ×1 at 0.7149 0.0642 0.2373; neighbours 2 Cr at 1.93–1.96 Å, 2 Y at 2.24–2.35 Å
O ×1 at 0.0754 0.2500 0.8409; neighbours 2 Cr at 1.88–1.94 Å, 3 Y at 2.28–3.14 Å
O ×1 at 0.0688 0.2415 0.5009; neighbours 2 Cr at 1.77–1.95 Å, 2 Y at 2.35–2.93 Å
O ×1 at 0.0912 0.2514 0.1779; neighbours 2 Cr at 1.93–2.01 Å, 3 Y at 2.22–3.03 Å
O ×1 at 0.5941 0.7509 0.9892; neighbours 2 Cr at 1.94–2.02 Å, 3 Y at 2.22–3.04 Å
O ×1 at 0.5676 0.7421 0.6653; neighbours 2 Cr at 1.77–1.95 Å, 2 Y at 2.34–2.94 Å
O ×1 at 0.5765 0.7519 0.3235; neighbours 2 Cr at 1.80–2.01 Å, 3 Y at 2.28–3.18 Å
O ×1 at 0.4065 0.2509 0.6766; neighbours 2 Cr at 1.94–2.00 Å, 3 Y at 2.21–3.03 Å
O ×1 at 0.4249 0.2543 0.3423; neighbours 2 Cr at 1.79–2.04 Å, 3 Y at 2.29–3.16 Å
O ×1 at 0.4297 0.2450 0.0005; neighbours 2 Cr at 1.77–1.94 Å, 2 Y at 2.35–2.94 Å
O ×1 at 0.9259 0.7500 0.8251; neighbours 2 Cr at 1.88–1.94 Å, 3 Y at 2.29–3.15 Å
O ×1 at 0.9063 0.7494 0.4894; neighbours 2 Cr at 1.94–2.00 Å, 3 Y at 2.22–3.03 Å
O ×1 at 0.9315 0.7582 0.1670; neighbours 2 Cr at 1.77–1.94 Å, 2 Y at 2.37–2.92 Å
Volume 153.0 Å³ per formula unit, formation energy −3599 kJ/mol

---

### YCr3O9
Space group Pm (No. 6), 13 atoms in the conventional cell
Cell: a = 3.708 Å, b = 10.989 Å, c = 3.718 Å, β = 90.66 °
Y ×1 at 0.9804 0.0000 0.0260; neighbours 12 O at 2.38–2.90 Å
Cr ×2 at 0.4731 0.8220 0.5305; neighbours 6 O at 1.63–2.02 Å
Cr ×1 at 0.5562 0.5000 0.4395; neighbours 6 O at 1.64–2.12 Å
O ×1 at 0.5230 0.0000 0.4713; neighbours 2 Cr at 1.98 Å, 4 Y at 2.38–2.90 Å
O ×2 at 0.5120 0.6747 0.4867; neighbours 2 Cr at 1.63–1.93 Å
O ×2 at 0.0032 0.8530 0.5079; neighbours 2 Cr at 1.78–2.00 Å, 2 Y at 2.41–2.52 Å
O ×1 at 0.9932 0.5000 0.5155; neighbours 2 Cr at 1.64–2.11 Å
O ×2 at 0.4942 0.8525 0.9962; neighbours 2 Cr at 1.76–2.02 Å, 2 Y at 2.43–2.50 Å
O ×1 at 0.4822 0.5000 0.0049; neighbours 2 Cr at 1.64–2.12 Å
Volume 151.5 Å³ per formula unit, formation energy −2560 kJ/mol

---

### YCrO4
Space group Fddd (No. 70), 48 atoms in the conventional cell, origin choice 2
Cell: a = 6.229 Å, b = 9.912 Å, c = 10.152 Å
Y ×8 at 0.6250 0.1250 0.1250; neighbours 8 O at 2.30–2.40 Å
Cr ×8 at 0.3750 0.8750 0.3750; neighbours 4 O at 1.70 Å
O ×32 at 0.8007 0.7224 0.2106; neighbours 1 Cr at 1.70 Å, 2 Y at 2.30–2.40 Å
Volume 78.4 Å³ per formula unit, formation energy −1608 kJ/mol

---

### Y2Cr3O12
Space group Fddd (No. 70), 136 atoms in the conventional cell, origin choice 2
Cell: a = 6.213 Å, b = 10.042 Å, c = 29.962 Å
Y ×16 at 0.8750 0.8750 0.0437; neighbours 8 O at 2.24–2.44 Å
Cr ×8 at 0.6250 0.6250 0.1250; neighbours 4 O at 1.64 Å
Cr ×16 at 0.6250 0.1250 0.2902; neighbours 4 O at 1.62–1.68 Å
O ×32 at 0.5344 0.9652 0.0704; neighbours 1 Cr at 1.62 Å, 1 Y at 2.44 Å
O ×32 at 0.5490 0.4653 0.2405; neighbours 1 Cr at 1.68 Å, 2 Y at 2.31–2.44 Å
O ×32 at 0.0266 0.9699 0.9068; neighbours 1 Cr at 1.64 Å, 1 Y at 2.24 Å
Volume 233.7 Å³ per formula unit, formation energy −3903 kJ/mol

---

### YbCrO4
Space group Fddd (No. 70), 48 atoms in the conventional cell, origin choice 2
Cell: a = 6.178 Å, b = 9.810 Å, c = 10.036 Å
Yb ×8 at 0.6250 0.1250 0.1250; neighbours 8 O at 2.26–2.38 Å
Cr ×8 at 0.8750 0.8750 0.8750; neighbours 4 O at 1.70 Å
O ×32 at 0.9477 0.5275 0.7124; neighbours 1 Cr at 1.70 Å, 2 Yb at 2.26–2.38 Å
Volume 76.0 Å³ per formula unit, formation energy −1522 kJ/mol